Mixtures of solids and their lowest-energy products at 0 K (computed)

CeI3 + SmI3: no products of lower energy found
FeCl3 + Au: no products of lower energy found

CeI3 + BaI2: no products of lower energy found
2 MnO2 + Hg → HgO + Mn2O3   −0.16 ± 0.14 eV
Pr2Se3 + Mg → MgSe + 2 PrSe   −0.61 ± 0.2 eV
4 BN + 5 Tm → TmB4 + 4 TmN   −8.08 ± 1.1 eV
2 Np2O5 + Os → 4 NpO2 + OsO2   −1.99 ± 0.3 eV
CeF4 + 4 Na → Ce + 4 NaF   −4.15 ± 0.18 eV